Relaxed crystal structures (computed, from a machine-learned potential, ±0.03 eV/atom)

### SrLaRu2O6
Space group Pmn2_1 (No. 31), 20 atoms in the conventional cell
Cell: a = 7.847 Å, b = 5.592 Å, c = 5.536 Å
Sr ×2 at 0.5000 0.7118 0.5067; neighbours 12 O at 2.44–3.33 Å
La ×2 at 0.5000 0.2067 0.9906; neighbours 12 O at 2.39–3.40 Å
Ru ×4 at 0.7500 0.2515 0.4999; neighbours 6 O at 2.00–2.02 Å
O ×4 at 0.7907 0.5434 0.2942; neighbours 2 Ru at 2.02 Å, 2 La at 2.41–3.40 Å, 2 Sr at 2.70–2.73 Å
O ×4 at 0.2116 0.0367 0.2124; neighbours 2 Ru at 2.02 Å, 2 Sr at 2.46–3.33 Å, 2 La at 2.64–2.74 Å
O ×2 at 0.5000 0.2613 0.4195; neighbours 2 Ru at 2.01 Å, 2 La at 2.39–3.18 Å, 2 Sr at 2.57–3.11 Å
O ×2 at 0.5000 0.7675 0.0703; neighbours 2 Ru at 2.00 Å, 2 Sr at 2.44–3.14 Å, 2 La at 2.50–3.17 Å
Volume 121.5 Å³ per formula unit, formation energy -2.178 eV/atom

### Li3Mn2C3O9F
Space group Cc (No. 9), 72 atoms in the conventional cell
Cell: a = 7.509 Å, b = 15.411 Å, c = 6.289 Å, β = 102.96 °
Li ×4 at 0.1357 0.6704 0.4578; neighbours 4 O at 1.92–2.05 Å
Li ×4 at 0.9382 0.8919 0.3184; neighbours 1 F at 2.10 Å, 5 O at 2.11–2.35 Å
Li ×4 at 0.9566 0.8988 0.8207; neighbours 1 F at 1.93 Å, 5 O at 2.00–2.48 Å
Mn ×4 at 0.0656 0.6876 0.9679; neighbours 7 O at 2.14–2.47 Å
Mn ×4 at 0.8044 0.5191 0.1721; neighbours 2 F at 2.11–2.15 Å, 5 O at 2.13–2.40 Å
C ×4 at 0.1797 0.5017 0.0037; neighbours 3 O at 1.27–1.29 Å
C ×4 at 0.7534 0.6947 0.1939; neighbours 3 O at 1.27–1.30 Å
C ×4 at 0.7364 0.6851 0.6948; neighbours 3 O at 1.27–1.29 Å
O ×4 at 0.2510 0.5779 0.0126; neighbours 1 C at 1.29 Å, 2 Li at 2.11–2.22 Å, 1 Mn at 2.17 Å
O ×4 at 0.2781 0.5658 0.5068; neighbours 1 C at 1.27 Å, 3 Li at 1.92–2.16 Å
O ×4 at 0.2348 0.7257 0.7439; neighbours 1 C at 1.28 Å, 2 Li at 1.98–2.35 Å, 1 Mn at 2.18 Å
O ×4 at 0.0777 0.8256 0.0737; neighbours 1 C at 1.27 Å, 2 Li at 2.00–2.29 Å, 1 Mn at 2.22 Å
O ×4 at 0.1179 0.8532 0.6112; neighbours 1 C at 1.27 Å, 2 Li at 2.10 Å, 1 Mn at 2.40 Å
O ×4 at 0.0068 0.5067 0.4908; neighbours 1 C at 1.29 Å, 2 Mn at 2.13–2.24 Å
O ×4 at 0.9151 0.6598 0.2268; neighbours 1 C at 1.30 Å, 1 Li at 1.95 Å, 2 Mn at 2.22–2.32 Å
O ×4 at 0.8529 0.6236 0.7369; neighbours 1 C at 1.28 Å, 2 Mn at 2.14–2.25 Å
O ×4 at 0.7828 0.7610 0.7755; neighbours 1 C at 1.29 Å, 2 Li at 2.05–2.48 Å, 2 Mn at 2.37–2.47 Å
F ×4 at 0.1124 1.0000 0.8668; neighbours 2 Li at 1.93–2.10 Å, 2 Mn at 2.11–2.15 Å
Volume 177.3 Å³ per formula unit, formation energy -2.058 eV/atom

### Mn7As2O16
Space group P2_1 (No. 4), 50 atoms in the conventional cell
Cell: a = 4.981 Å, b = 11.295 Å, c = 9.759 Å, β = 95.39 °
Mn ×2 at 0.2447 0.4989 0.2500; neighbours 6 O at 1.91–2.21 Å
Mn ×2 at 0.4950 0.3221 0.4605; neighbours 6 O at 1.88–2.56 Å, 1 Mn at 2.78 Å
Mn ×2 at 0.9958 0.6767 0.0387; neighbours 6 O at 1.90–2.42 Å, 1 Mn at 2.81 Å
Mn ×2 at 0.5078 0.0770 0.2403; neighbours 6 O at 1.80–2.11 Å
Mn ×2 at 0.9837 0.9192 0.2550; neighbours 6 O at 1.85–2.23 Å
Mn ×2 at 0.9881 0.2121 0.2449; neighbours 6 O at 1.92–2.24 Å, 1 Mn at 2.81 Å
Mn ×2 at 0.5005 0.7873 0.2577; neighbours 6 O at 1.88–2.25 Å, 1 Mn at 2.78 Å
As ×2 at 0.6752 0.4280 0.0385; neighbours 4 O at 1.64–1.72 Å
As ×2 at 0.8228 0.5712 0.4632; neighbours 4 O at 1.65–1.72 Å
O ×2 at 0.6697 0.1991 0.3399; neighbours 3 Mn at 1.83–2.06 Å
O ×2 at 0.8102 0.7948 0.1592; neighbours 3 Mn at 1.86–2.05 Å
O ×2 at 0.3134 0.9410 0.1364; neighbours 1 As at 1.72 Å, 3 Mn at 2.03–2.25 Å
O ×2 at 0.1802 0.0587 0.3611; neighbours 1 As at 1.72 Å, 3 Mn at 2.08–2.24 Å
O ×2 at 0.1851 0.3440 0.3297; neighbours 3 Mn at 1.92–1.95 Å
O ×2 at 0.2985 0.6556 0.1699; neighbours 3 Mn at 1.90–1.96 Å
O ×2 at 0.8281 0.2984 0.0667; neighbours 1 As at 1.66 Å, 2 Mn at 1.97–2.09 Å
O ×2 at 0.6911 0.7056 0.4327; neighbours 1 As at 1.67 Å, 2 Mn at 1.96–2.09 Å
O ×2 at 0.8007 0.0778 0.1461; neighbours 4 Mn at 1.80–2.42 Å
O ×2 at 0.6714 0.9407 0.3405; neighbours 4 Mn at 1.85–2.56 Å
O ×2 at 0.2492 0.8200 0.3849; neighbours 3 Mn at 1.88–2.07 Å
O ×2 at 0.2647 0.1746 0.1269; neighbours 3 Mn at 1.91–1.98 Å
O ×2 at 0.8651 0.5343 0.1204; neighbours 1 As at 1.68 Å, 2 Mn at 1.94–2.21 Å
O ×2 at 0.6252 0.4675 0.3810; neighbours 1 As at 1.68 Å, 2 Mn at 1.95–2.21 Å
O ×2 at 0.8706 0.0673 0.5864; neighbours 1 As at 1.65 Å, 1 Mn at 1.91 Å
O ×2 at 0.6313 0.9282 0.9119; neighbours 1 As at 1.64 Å, 1 Mn at 1.92 Å
Volume 273.3 Å³ per formula unit, formation energy -1.790 eV/atom